# Crystal structure (calculated, ±0.05 eV/atom)

### CH5N2O3P
Space group P-1 (No. 2), 24 atoms in the conventional cell
Cell: a = 4.834 Å, b = 5.873 Å, c = 7.895 Å, α = 100.08 °, β = 92.18 °, γ = 102.09 °
P ×2 at 0.1588 0.1055 0.2472; neighbours 3 O at 1.49–1.58 Å, 1 C at 1.84 Å
H ×2 at 0.1148 0.5176 0.7167; neighbours 1 N at 1.02 Å
H ×2 at 0.5802 0.1626 0.3770; neighbours 1 O at 0.99 Å
H ×2 at 0.2081 0.2529 0.6296; neighbours 1 N at 1.01 Å
H ×2 at 0.2629 0.5021 0.0936; neighbours 1 N at 1.02 Å
H ×2 at 0.4145 0.7768 0.0419; neighbours 1 N at 1.02 Å
C ×2 at 0.1004 0.7801 0.2059; neighbours 2 N at 1.31 Å, 1 P at 1.84 Å
N ×2 at 0.2690 0.6798 0.1064; neighbours 2 H at 1.02 Å, 1 C at 1.31 Å
N ×2 at 0.0962 0.3404 0.7142; neighbours 2 H at 1.01 Å, 1 C at 1.31 Å
O ×2 at 0.8935 0.1703 0.3087; neighbours 1 P at 1.49 Å
O ×2 at 0.3853 0.1724 0.4081; neighbours 1 H at 0.99 Å, 1 P at 1.58 Å
O ×2 at 0.2807 0.1912 0.0939; neighbours 1 P at 1.49 Å
Volume 107.6 Å³ per formula unit, formation energy -0.947 eV/atom